# Polymorphs of Li3In (calculated, ±7 meV/atom)

A) Fm-3m, 71.4 Å³ per formula unit, relative energy 0 meV/atom; a = 6.586 Å
   Li (0.250, 0.750, 0.750): 4 In at 2.85 Å, 4 Li at 2.85 Å
   Li (0.500, 0.500, 0.500): 8 Li at 2.85 Å, 6 In at 3.29 Å
   In (0.000, 0.500, 0.500): 14 Li at 2.85–3.29 Å

B) I4/mmm, 72.0 Å³ per formula unit, relative energy 3 meV/atom; a = 4.029 Å, c = 8.866 Å
   Li (0.500, 0.000, 0.750): 8 Li at 2.85–3.00 Å, 4 In at 3.00 Å
   Li (0.000, 0.000, 0.500): 4 In at 2.85 Å, 8 Li at 3.00 Å
   In (0.000, 0.000, 0.000): 12 Li at 2.85–3.00 Å